Relaxed crystal structures (computed, from a machine-learned potential, ±1.2 kcal/mol per atom)

### Co3C
Space group Pnma (No. 62), 16 atoms in the conventional cell
Cell: a = 4.932 Å, b = 6.656 Å, c = 4.419 Å
Co ×8 at 0.8193 0.4310 0.1679; neighbours 3 C at 1.98–2.36 Å, 11 Co at 2.41–2.65 Å
Co ×4 at 0.0378 0.7500 0.3426; neighbours 2 C at 1.92 Å, 12 Co at 2.50–2.65 Å
C ×4 at 0.1205 0.2500 0.0549; neighbours 8 Co at 1.92–2.36 Å
Volume 36.3 Å³ per formula unit, formation energy 12 kcal/mol

### NaNd3GeS7
Space group P6_3 (No. 173), 24 atoms in the conventional cell
Cell: a = 10.162 Å, c = 5.756 Å
Na ×2 at 0.0000 0.0000 0.9827; neighbours 6 S at 2.72 Å
Nd ×6 at 0.1272 0.3607 0.2488; neighbours 8 S at 2.84–3.11 Å
Ge ×2 at 0.3333 0.6667 0.8326; neighbours 4 S at 2.17–2.22 Å
S ×2 at 0.3333 0.6667 0.4548; neighbours 1 Ge at 2.17 Å, 3 Nd at 2.99 Å
S ×6 at 0.8323 0.0919 0.2312; neighbours 2 Na at 2.72 Å, 4 Nd at 2.87–3.11 Å
S ×6 at 0.4812 0.8946 0.9876; neighbours 1 Ge at 2.22 Å, 3 Nd at 2.84–3.00 Å
Volume 257.4 Å³ per formula unit, formation energy -506 kcal/mol
Same arrangement of atoms: CdLa3AlS7, Ce3AlTiS7, La3MnFeS7, CoLa3AlS7

### LiHg2Sn
Space group C2/m (No. 12), 8 atoms in the conventional cell
Cell: a = 9.584 Å, b = 4.440 Å, c = 4.442 Å, β = 117.35 °
Li ×2 at 0.5000 0.5000 0.0000; neighbours 8 Hg at 3.07–3.08 Å, 4 Sn at 3.14 Å
Sn ×2 at 0.5000 0.0000 0.5000; neighbours 8 Hg at 3.07 Å, 4 Li at 3.14 Å
Hg ×4 at 0.7500 0.5000 0.7504; neighbours 4 Li at 3.07–3.08 Å, 4 Sn at 3.07 Å, 4 Hg at 3.14 Å
Volume 84.0 Å³ per formula unit, formation energy -18 kcal/mol

---

Relaxed crystal structures (±0.05 eV/atom)

### MoN2
Space group P4/mbm (No. 127), 6 atoms in the conventional cell
Cell: a = 4.306 Å, c = 2.722 Å
Mo ×2 at 0.5000 0.5000 0.0000; neighbours 8 N at 2.20 Å, 2 Mo at 2.72 Å
N ×4 at 0.8857 0.3857 0.5000; neighbours 1 N at 1.39 Å, 4 Mo at 2.20 Å
Volume 25.2 Å³ per formula unit, formation energy 0.147 eV/atom
Same arrangement of atoms: OsN2

### Er3Rh4Ge13
Space group Pm-3n (No. 223), 40 atoms in the conventional cell
Cell: a = 8.868 Å
Er ×6 at 0.0000 0.5000 0.7500; neighbours 12 Ge at 3.07–3.18 Å, 4 Rh at 3.14 Å, 2 Er at 4.43 Å
Ge ×2 at 0.5000 0.5000 0.5000
Ge ×24 at 0.8101 0.3534 0.5000; neighbours 2 Rh at 2.46 Å, 1 Ge at 2.60 Å, 3 Er at 3.07–3.18 Å
Rh ×8 at 0.7500 0.2500 0.7500; neighbours 6 Ge at 2.46 Å, 3 Er at 3.14 Å
Volume 348.7 Å³ per formula unit, formation energy -0.577 eV/atom
Same arrangement of atoms: Sm3Os4Ge13, Tm3Ru4Ge13, Y3Os4Ge13, Tm3Co4Ge13

### LiMn2B2O6
Space group Cc (No. 9), 44 atoms in the conventional cell
Cell: a = 5.243 Å, b = 8.774 Å, c = 10.068 Å, β = 94.10 °
Li ×4 at 0.6473 0.4827 0.5748; neighbours 4 O at 1.88–2.03 Å
Mn ×4 at 0.1607 0.3187 0.6252; neighbours 5 O at 1.89–2.01 Å
Mn ×4 at 0.8456 0.3485 0.8670; neighbours 5 O at 2.00–2.32 Å
B ×4 at 0.1728 0.3465 0.1254; neighbours 3 O at 1.35–1.40 Å
B ×4 at 0.8328 0.3144 0.3786; neighbours 3 O at 1.33–1.40 Å
O ×4 at 0.2250 0.3129 0.8120; neighbours 1 B at 1.40 Å, 2 Mn at 1.89–2.13 Å
O ×4 at 0.0782 0.2962 0.4391; neighbours 1 B at 1.39 Å, 2 Mn at 1.90–2.06 Å
O ×4 at 0.3108 0.4750 0.1161; neighbours 1 B at 1.35 Å, 1 Li at 1.88 Å, 1 Mn at 1.98 Å
O ×4 at 0.9100 0.3473 0.0971; neighbours 1 B at 1.39 Å, 2 Mn at 1.99–2.32 Å, 1 Li at 2.03 Å
O ×4 at 0.7895 0.2940 0.6570; neighbours 1 B at 1.40 Å, 1 Li at 1.97 Å, 2 Mn at 2.01–2.17 Å
O ×4 at 0.6998 0.4428 0.3901; neighbours 1 B at 1.33 Å, 1 Li at 1.93 Å, 1 Mn at 2.00 Å
Volume 115.5 Å³ per formula unit, formation energy -2.367 eV/atom